# Relaxed crystal structure (computed, from a machine-learned potential, ±0.7 kcal/mol per atom)

KLi6BiO6
Space group R-3m (No. 166), 42 atoms in the conventional cell
Cell: a = 8.352 Å, c = 7.242 Å
K ×3 at 0.0000 0.0000 0.5000; neighbours 12 O at 3.05 Å
Li ×18 at 0.6778 0.6667 0.6667; neighbours 4 O at 1.93–1.96 Å
Bi ×3 at 0.0000 0.0000 0.0000; neighbours 6 O at 2.10 Å
O ×18 at 0.4211 0.2106 0.4892; neighbours 4 Li at 1.93–1.96 Å, 1 Bi at 2.10 Å, 2 K at 3.05 Å
Volume 145.8 Å³ per formula unit, formation energy -610 kcal/mol
Same arrangement of atoms: KLi6TaO6